La5Sn3 polymorphs (calculated, ±1.2 kcal/mol)

a) I4/mcm, 253.9 Å³ per formula unit, relative energy 0.0 kcal/mol
   La: 10 La at 3.13–4.07 Å, 4 Sn at 3.28 Å
   La: 6 Sn at 3.33–3.62 Å, 9 La at 3.56–4.21 Å
   Sn: 2 Sn at 3.13 Å, 8 La at 3.36 Å
   Sn: 10 La at 3.28–3.62 Å

b) P6_3/mcm, 268.0 Å³ per formula unit, relative energy 1.1 kcal/mol
   La: 6 Sn at 3.39 Å, 8 La at 3.46–4.03 Å
   La: 5 Sn at 3.25–3.73 Å, 10 La at 4.02–4.16 Å
   Sn: 9 La at 3.25–3.73 Å